## Lowest-energy products of mixtures of solids, 0 K (calculated)

PCl5 + GaCl3: no products of lower energy found

HgSe + Sn = Hg + SnSe
Formation energies (kcal/mol): HgSe -13; Sn 0; Hg 0; SnSe -23.
ΔE = 1×(0) + 1×(-23) − 1×(-13) − 1×(0) = -10 ± 3 kcal/mol

TlCl3 + NbCl5: no products of lower energy found

GeBr4 + LaBr3: no products of lower energy found

---

2 CrI3 + 3 Pb -> 2 Cr + 3 PbI2
Formation energies (kJ/mol): CrI3 -227; Pb 0; Cr 0; PbI2 -175.
ΔE = 2×(0) + 3×(-175) − 2×(-227) − 3×(0) = -71 ± 20 kJ/mol

NaBr + Fe: no products of lower energy found

PtCl2 + SrCl2: no products of lower energy found

NdBr3 + Ir: no products of lower energy found

KBr + Ag: no products of lower energy found

FeF3 + 3 K -> Fe + 3 KF
Formation energies (kJ/mol): FeF3 -996.5; K 0.0; Fe 0.0; KF -568.1.
ΔE = 1×(0.0) + 3×(-568.1) − 1×(-996.5) − 3×(0.0) ≈ -708 ± 13 kJ/mol

---

Pm2O3 + Ac2O3: no products of lower energy found
Bi2Te3 + As2Te3: no products of lower energy found
EuI2 + Th: no products of lower energy found
Pr2O3 + Sn: no products of lower energy found